## Crystal structures (computed, ±0.7 kcal/mol per atom)

### YTiO3
Space group Pnma (No. 62), 20 atoms in the conventional cell
Cell: a = 5.722 Å, b = 7.536 Å, c = 5.303 Å
Y ×4; neighbours 8 O at 2.23–2.66 Å
Ti ×4; neighbours 6 O at 2.01–2.08 Å
O ×8; neighbours 2 Ti at 2.02–2.08 Å, 3 Y at 2.28–2.66 Å
O ×4; neighbours 2 Ti at 2.01 Å, 2 Y at 2.23–2.31 Å
Volume 57.2 Å³ per formula unit, formation energy -414 kcal/mol

---

### YTiO3
Space group P6_3/mmc (No. 194), 10 atoms in the conventional cell
Cell: a = 3.514 Å, c = 11.780 Å
Y ×2; neighbours 8 O at 2.26–2.95 Å
Ti ×2; neighbours 5 O at 1.95–2.03 Å
O ×4; neighbours 1 Ti at 1.95 Å, 3 Y at 2.26 Å
O ×2; neighbours 3 Ti at 2.03 Å, 2 Y at 2.95 Å
Volume 63.0 Å³ per formula unit, formation energy -405 kcal/mol

---

### YTiO3
Space group Pm-3m (No. 221), 5 atoms in the conventional cell
Cell: a = 3.847 Å
Y ×1; neighbours 12 O at 2.72 Å
Ti ×1; neighbours 6 O at 1.92 Å
O ×3; neighbours 2 Ti at 1.92 Å, 4 Y at 2.72 Å
Volume 56.9 Å³ per formula unit, formation energy -375 kcal/mol